Crystal structures (computed, ±3 kJ/mol per atom)

Mo3WTe2Se4S2
Space group P3m1 (No. 156), 12 atoms in the conventional cell
Cell: a = 3.301 Å, c = 35.625 Å
Te ×1; neighbours 3 W at 2.69 Å, 6 Te at 3.30 Å
Te ×1; neighbours 3 W at 2.69 Å, 6 Te at 3.30 Å
Mo ×1; neighbours 6 S at 2.43 Å
Mo ×1; neighbours 6 Se at 2.53 Å
Mo ×1; neighbours 6 Se at 2.52 Å
W ×1; neighbours 6 Te at 2.69 Å, 6 W at 3.30 Å
Se ×1; neighbours 3 Mo at 2.52 Å
Se ×1; neighbours 3 Mo at 2.53 Å
Se ×1; neighbours 3 Mo at 2.53 Å
Se ×1; neighbours 3 Mo at 2.53 Å
S ×1; neighbours 3 Mo at 2.43 Å
S ×1; neighbours 3 Mo at 2.44 Å
Volume 336.2 Å³ per formula unit, formation energy -686 kJ/mol

MoWTeSe2S
Space group P3m1 (No. 156), 12 atoms in the conventional cell
Cell: a = 3.299 Å, c = 35.329 Å
Te ×1; neighbours 3 Mo at 2.68 Å, 6 Te at 3.30 Å
Te ×1; neighbours 3 Mo at 2.68 Å, 6 Te at 3.30 Å
Mo ×1; neighbours 6 Te at 2.68 Å, 6 Mo at 3.30 Å
Mo ×1; neighbours 6 S at 2.43 Å
W ×1; neighbours 6 Se at 2.53 Å
W ×1; neighbours 6 Se at 2.53 Å
Se ×1; neighbours 3 W at 2.53 Å
Se ×1; neighbours 3 W at 2.53 Å
Se ×1; neighbours 3 W at 2.53 Å
Se ×1; neighbours 3 W at 2.53 Å
S ×1; neighbours 3 Mo at 2.43 Å
S ×1; neighbours 3 Mo at 2.43 Å
Volume 166.4 Å³ per formula unit, formation energy -336 kJ/mol

MoW2Te2Se2S2
Space group P3m1 (No. 156), 9 atoms in the conventional cell
Cell: a = 3.309 Å, c = 28.820 Å
Te ×1; neighbours 3 W at 2.69 Å, 6 Te at 3.31 Å
Te ×1; neighbours 3 W at 2.68 Å, 6 Te at 3.31 Å
Mo ×1; neighbours 6 S at 2.44 Å
W ×1; neighbours 6 Te at 2.68 Å, 6 W at 3.31 Å
W ×1; neighbours 6 Se at 2.53 Å
Se ×1; neighbours 3 W at 2.53 Å
Se ×1; neighbours 3 W at 2.53 Å
S ×1; neighbours 3 Mo at 2.44 Å
S ×1; neighbours 3 Mo at 2.44 Å
Volume 273.3 Å³ per formula unit, formation energy -426 kJ/mol